Lowest-energy products of mixtures of solids, 0 K (computed)

WSe2 + 7 Ni -> Ni3Se2 + WNi4   -0.43 ± 0.4 eV
TmI3 + CdI2: no products of lower energy found
6 HBr + 2 Y -> 3 H2 + 2 YBr3   -13.82 ± 0.7 eV
DyCl3 + HgCl2: no products of lower energy found
3 PtO2 + 4 Pr -> 3 Pt + 2 Pr2O3   -32.12 ± 0.3 eV
ZrS2 + Co2S3: no products of lower energy found
TaCl5 + FeCl2: no products of lower energy found
Eu2S3 + 2 Rb -> 2 EuS + Rb2S   -3.49 ± 0.2 eV
RbI + Na: no products of lower energy found
PrBr3 + Zn: no products of lower energy found


WSe2 + 4 Rb -> W + 2 Rb2Se   -129 ± 6 kcal/mol
3 CeO2 + Cr -> Ce2O3 + CeCrO3   -8 ± 5 kcal/mol


Polymorphs of W2SeS3 (±0.9 kcal/mol)

A) P3m1, 146.4 Å³ per formula unit, relative energy 0.1 kcal/mol; a = 3.180 Å, c = 33.430 Å
   W: 0 to 6 S at 2.41 Å, 0 to 6 Se at 2.51 Å
   Se: 3 W at 2.51 Å
   S: 3 W at 2.41 Å
B) P3m1, 147.4 Å³ per formula unit, relative energy 0.0 kcal/mol; a = 3.180 Å, c = 33.657 Å
   W: 0 to 6 S at 2.41 Å, 0 to 6 Se at 2.51 Å
   Se: 3 W at 2.51 Å
   S: 3 W at 2.41 Å


Crystal structures (±0.03 eV per atom)

### W3Se2S4
Space group P-6m2 (No. 187), 9 atoms in the conventional cell
Cell: a = 3.192 Å, c = 27.899 Å
W ×2; neighbours 6 S at 2.41 Å
W ×1; neighbours 6 Se at 2.51 Å
Se ×2; neighbours 3 W at 2.51 Å
S ×2; neighbours 3 W at 2.41 Å
S ×2; neighbours 3 W at 2.41 Å
Volume 246.1 Å³ per formula unit, formation energy -6.96 eV per formula unit

---

### WSeS
Space group P-3m1 (No. 164), 6 atoms in the conventional cell
Cell: a = 3.214 Å, c = 12.660 Å
W ×2; neighbours 3 S at 2.41 Å, 3 Se at 2.52 Å
Se ×2; neighbours 3 W at 2.52 Å
S ×2; neighbours 3 W at 2.41 Å
Volume 56.6 Å³ per formula unit, formation energy -2.27 eV per formula unit

---

### WSeS
Space group P-3m1 (No. 164), 12 atoms in the conventional cell
Cell: a = 3.211 Å, c = 34.537 Å
W ×2; neighbours 6 S at 2.42 Å
W ×2; neighbours 6 Se at 2.51 Å
Se ×2; neighbours 3 W at 2.51 Å
Se ×2; neighbours 3 W at 2.51 Å
S ×2; neighbours 3 W at 2.42 Å
S ×2; neighbours 3 W at 2.42 Å
Volume 77.1 Å³ per formula unit, formation energy -2.20 eV per formula unit

---

### W2SeS3
Space group P3m1 (No. 156), 12 atoms in the conventional cell
Cell: a = 3.180 Å, c = 33.430 Å
W ×1; neighbours 6 S at 2.41 Å
W ×1; neighbours 6 S at 2.41 Å
W ×1; neighbours 6 S at 2.41 Å
W ×1; neighbours 6 Se at 2.51 Å
Se ×1; neighbours 3 W at 2.51 Å
Se ×1; neighbours 3 W at 2.51 Å
S ×1; neighbours 3 W at 2.41 Å
S ×1; neighbours 3 W at 2.41 Å
S ×1; neighbours 3 W at 2.41 Å
S ×1; neighbours 3 W at 2.41 Å
S ×1; neighbours 3 W at 2.41 Å
S ×1; neighbours 3 W at 2.41 Å
Volume 146.4 Å³ per formula unit, formation energy -4.81 eV per formula unit